Reactions of solids, 0 K (computed, machine-learned potential)

6 KI + Nd2O3 -> 3 K2O + 2 NdI3
Formation energies (kcal/mol): KI -78.57; Nd2O3 -431.79; K2O -83.67; NdI3 -141.94.
ΔE = 3×(-83.67) + 2×(-141.94) − 6×(-78.57) − 1×(-431.79) ≈ 368 ± 7 kcal/mol

2 BaTe + HfCl4 -> 2 BaCl2 + HfTe2
Formation energies (kcal/mol): BaTe -96.92; HfCl4 -239.75; BaCl2 -206.76; HfTe2 -68.51.
ΔE = 2×(-206.76) + 1×(-68.51) − 2×(-96.92) − 1×(-239.75) ≈ -48 ± 6 kcal/mol

3 Cs2O + 2 NdBr3 -> 6 CsBr + Nd2O3
Formation energies (kcal/mol): Cs2O -81.1; NdBr3 -201.2; CsBr -95.6; Nd2O3 -431.8.
ΔE = 6×(-95.6) + 1×(-431.8) − 3×(-81.1) − 2×(-201.2) ≈ -360 ± 7 kcal/mol